Relaxed crystal structures (computed, machine-learned potential, ±1.2 kcal/mol per atom)

### C6H16NO4PS2
Space group P2_1/c (No. 14), 120 atoms in the conventional cell
Cell: a = 8.685 Å, b = 8.680 Å, c = 15.227 Å, β = 103.80 °
P ×4; neighbours 1 N at 1.79 Å, 2 C at 1.83 Å
H ×4; neighbours 1 C at 1.09 Å
H ×4; neighbours 1 C at 1.09 Å
H ×4; neighbours 1 C at 1.09 Å
H ×4; neighbours 1 C at 1.09 Å
H ×4; neighbours 1 C at 1.09 Å
H ×4; neighbours 1 C at 1.09 Å
H ×4; neighbours 1 C at 1.09 Å
H ×4; neighbours 1 C at 1.09 Å
H ×4; neighbours 1 C at 1.09 Å
H ×4; neighbours 1 C at 1.09 Å
H ×4; neighbours 1 C at 1.09 Å
H ×4; neighbours 1 C at 1.09 Å
H ×4; neighbours 1 C at 1.09 Å
H ×4; neighbours 1 C at 1.09 Å
H ×4; neighbours 1 C at 1.09 Å
H ×4; neighbours 1 C at 1.08 Å
C ×4; neighbours 2 H at 1.09 Å, 1 C at 1.52 Å, 1 P at 1.83 Å
C ×4; neighbours 3 H at 1.08 Å, 1 S at 1.76 Å
C ×4; neighbours 3 H at 1.09 Å, 1 C at 1.52 Å
C ×4; neighbours 3 H at 1.09 Å, 1 S at 1.75 Å
C ×4; neighbours 2 H at 1.09 Å, 1 C at 1.52 Å, 1 P at 1.84 Å
C ×4; neighbours 3 H at 1.09 Å, 1 C at 1.52 Å
S ×4; neighbours 2 O at 1.43 Å, 1 N at 1.69 Å, 1 C at 1.75 Å
S ×4; neighbours 2 O at 1.43 Å, 1 N at 1.68 Å, 1 C at 1.76 Å
N ×4; neighbours 2 S at 1.68 Å, 1 P at 1.79 Å
O ×4; neighbours 1 S at 1.43 Å
O ×4; neighbours 1 S at 1.43 Å
O ×4; neighbours 1 S at 1.43 Å
O ×4; neighbours 1 S at 1.43 Å
Volume 278.7 Å³ per formula unit, formation energy -255 kcal/mol

### C2H6NO9P2Sb3
Space group P-1 (No. 2), 46 atoms in the conventional cell
Cell: a = 6.821 Å, b = 9.386 Å, c = 9.888 Å, α = 73.24 °, β = 83.43 °, γ = 88.71 °
Sb ×2; neighbours 3 O at 1.94–2.10 Å
Sb ×2; neighbours 4 O at 1.94–2.31 Å
Sb ×2; neighbours 5 O at 1.90–2.22 Å
P ×2; neighbours 3 O at 1.53 Å, 1 C at 1.78 Å
P ×2; neighbours 3 O at 1.53 Å, 1 C at 1.78 Å
H ×2; neighbours 1 C at 1.08 Å
H ×2; neighbours 1 C at 1.09 Å
H ×2; neighbours 1 C at 1.09 Å
H ×2; neighbours 1 C at 1.09 Å
H ×2; neighbours 1 C at 1.09 Å
H ×2; neighbours 1 C at 1.09 Å
C ×2; neighbours 3 H at 1.08 Å, 1 P at 1.78 Å
C ×2; neighbours 3 H at 1.09 Å, 1 P at 1.78 Å
N ×2
O ×2; neighbours 1 P at 1.53 Å, 1 Sb at 2.31 Å
O ×2; neighbours 1 P at 1.53 Å, 1 Sb at 2.07 Å
O ×2; neighbours 1 P at 1.54 Å, 1 Sb at 2.10 Å
O ×2; neighbours 1 P at 1.54 Å, 1 Sb at 2.22 Å
O ×2; neighbours 1 P at 1.54 Å, 1 Sb at 2.09 Å
O ×2; neighbours 1 P at 1.53 Å, 1 Sb at 2.17 Å
O ×2; neighbours 2 Sb at 1.95 Å
O ×2; neighbours 2 Sb at 1.90–1.94 Å
O ×2; neighbours 2 Sb at 1.93 Å
Volume 301.0 Å³ per formula unit, formation energy -495 kcal/mol

### Ti2H9C2P4NO16
Space group P2_1/c (No. 14), 136 atoms in the conventional cell
Cell: a = 10.624 Å, b = 6.326 Å, c = 20.741 Å, β = 104.42 °
Ti ×4; neighbours 6 O at 1.91–1.95 Å
Ti ×4; neighbours 6 O at 1.83–2.06 Å
P ×4; neighbours 4 O at 1.48–1.57 Å
P ×4; neighbours 4 O at 1.52–1.54 Å
P ×4; neighbours 4 O at 1.50–1.59 Å
P ×4; neighbours 4 O at 1.52–1.56 Å
H ×4; neighbours 1 O at 0.97 Å
H ×4; neighbours 1 O at 0.99 Å
H ×4; neighbours 1 O at 0.99 Å
H ×4; neighbours 1 N at 1.06 Å
H ×4; neighbours 1 N at 1.02 Å
H ×4; neighbours 1 C at 1.09 Å
H ×4; neighbours 1 C at 1.09 Å
H ×4; neighbours 1 C at 1.09 Å
H ×4; neighbours 1 C at 1.08 Å
C ×4; neighbours 2 H at 1.09 Å, 1 N at 1.48 Å, 1 C at 1.51 Å
C ×4; neighbours 2 H at 1.08 Å, 1 N at 1.49 Å, 1 C at 1.51 Å
N ×4; neighbours 2 H at 1.02–1.06 Å, 2 C at 1.48 Å
O ×4; neighbours 1 P at 1.52 Å, 1 Ti at 1.93 Å
O ×4; neighbours 1 P at 1.52 Å, 1 Ti at 1.93 Å
O ×4; neighbours 1 P at 1.52 Å, 1 Ti at 1.93 Å
O ×4; neighbours 1 P at 1.50 Å, 1 Ti at 1.95 Å
O ×4; neighbours 1 P at 1.53 Å, 1 Ti at 1.91 Å
O ×4; neighbours 1 P at 1.53 Å, 1 Ti at 1.94 Å
O ×4; neighbours 1 P at 1.54 Å, 1 Ti at 1.86 Å
O ×4; neighbours 1 P at 1.52 Å, 1 Ti at 1.96 Å
O ×4; neighbours 1 P at 1.52 Å, 1 Ti at 1.96 Å
O ×4; neighbours 1 P at 1.52 Å, 1 Ti at 1.97 Å
O ×4; neighbours 1 P at 1.57 Å, 1 Ti at 1.83 Å
O ×4; neighbours 1 P at 1.52 Å, 1 Ti at 2.06 Å
O ×4; neighbours 1 H at 0.97 Å, 1 P at 1.57 Å
O ×4; neighbours 1 P at 1.48 Å
O ×4; neighbours 1 H at 0.99 Å, 1 P at 1.59 Å
O ×4; neighbours 1 H at 0.99 Å, 1 P at 1.56 Å
Volume 337.5 Å³ per formula unit, formation energy -1466 kcal/mol

### VH6C2PN3O7
Space group P-1 (No. 2), 40 atoms in the conventional cell
Cell: a = 6.155 Å, b = 8.523 Å, c = 8.920 Å, α = 64.86 °, β = 70.72 °, γ = 80.79 °
V ×2; neighbours 6 O at 1.58–2.24 Å
P ×2; neighbours 4 O at 1.47–1.57 Å
H ×2; neighbours 1 N at 1.01 Å
H ×2; neighbours 1 N at 1.02 Å
H ×2; neighbours 1 N at 1.01 Å
H ×2; neighbours 1 N at 1.01 Å
H ×2; neighbours 1 N at 1.01 Å
H ×2; neighbours 1 N at 1.01 Å
C ×2; neighbours 2 O at 1.24–1.26 Å, 1 C at 1.54 Å
C ×2; neighbours 3 N at 1.32 Å
N ×2; neighbours 2 H at 1.01 Å, 1 C at 1.33 Å
N ×2; neighbours 2 H at 1.01 Å, 1 C at 1.33 Å
N ×2; neighbours 2 H at 1.01 Å, 1 C at 1.32 Å
O ×2; neighbours 1 C at 1.24 Å, 1 V at 2.24 Å
O ×2; neighbours 1 P at 1.55 Å, 1 V at 1.88 Å
O ×2; neighbours 1 P at 1.56 Å, 1 V at 1.91 Å
O ×2; neighbours 1 P at 1.57 Å, 1 V at 1.85 Å
O ×2; neighbours 1 C at 1.26 Å, 1 V at 2.02 Å
O ×2; neighbours 1 V at 1.58 Å
O ×2; neighbours 1 P at 1.47 Å
Volume 199.9 Å³ per formula unit, formation energy -556 kcal/mol